Relaxed crystal structures (calculated, ±0.05 eV per atom)

GeSb2Te4
Space group R3m (No. 160), 21 atoms in the conventional cell
Cell: a = 4.185 Å, c = 42.069 Å
Ge ×3 at 0.0000 0.0000 0.6137; neighbours 3 Te at 2.80 Å
Sb ×3 at 0.6667 0.3333 0.4674; neighbours 6 Te at 2.97–3.16 Å
Sb ×3 at 0.0000 0.0000 0.3722; neighbours 6 Te at 2.99–3.12 Å
Te ×3 at 0.0000 0.0000 0.5084; neighbours 3 Sb at 2.97 Å
Te ×3 at 0.3333 0.6667 0.4191; neighbours 6 Sb at 3.12–3.16 Å
Te ×3 at 0.3333 0.6667 0.6638; neighbours 3 Sb at 2.99 Å
Te ×3 at 0.6667 0.3333 0.5799; neighbours 3 Ge at 2.80 Å
Volume 212.7 Å³ per formula unit, formation energy −0.60 eV per formula unit

CdVClO3
Space group Pnma (No. 62), 24 atoms in the conventional cell
Cell: a = 15.557 Å, b = 3.649 Å, c = 6.815 Å
V ×4 at 0.0029 0.7500 0.3179; neighbours 5 O at 1.62–1.97 Å
Cd ×4 at 0.1700 0.2500 0.0831; neighbours 3 O at 2.25–2.28 Å, 3 Cl at 2.59–2.64 Å
Cl ×4 at 0.2726 0.7500 0.9484; neighbours 3 Cd at 2.59–2.64 Å
O ×4 at 0.4072 0.2500 0.6785; neighbours 1 V at 1.69 Å, 2 Cd at 2.28 Å
O ×4 at 0.4184 0.7500 0.3221; neighbours 1 V at 1.62 Å, 1 Cd at 2.25 Å
O ×4 at 0.0079 0.2500 0.3945; neighbours 3 V at 1.90–1.97 Å
Volume 96.7 Å³ per formula unit, formation energy −11.86 eV per formula unit

Mg12Pr
Space group I4/mmm (No. 139), 26 atoms in the conventional cell
Cell: a = 10.242 Å, c = 5.901 Å
Pr ×2 at 0.0000 0.0000 0.0000; neighbours 20 Mg at 3.60–3.91 Å
Mg ×8 at 0.2500 0.7500 0.7500; neighbours 10 Mg at 2.95–3.13 Å, 2 Pr at 3.91 Å
Mg ×8 at 0.3512 0.0000 0.0000; neighbours 9 Mg at 3.05–3.32 Å, 1 Pr at 3.60 Å
Mg ×8 at 0.7877 0.0000 0.5000; neighbours 10 Mg at 2.98–3.32 Å, 2 Pr at 3.67 Å
Volume 309.5 Å³ per formula unit, formation energy −0.59 eV per formula unit
Same arrangement of atoms: TbZn12, Mg12La, Be12V, Be12Fe